# Relaxed crystal structures (calculated, ±0.05 eV per atom)

Na2NiCPO7
Space group P1 (No. 1), 48 atoms in the conventional cell
Cell: a = 6.590 Å, b = 9.860 Å, c = 9.999 Å, α = 61.40 °, β = 89.75 °, γ = 89.55 °
Na ×1 at 0.5467 0.7245 0.2612; neighbours 7 O at 2.18–2.75 Å
Na ×1 at 0.0127 0.2582 0.2465; neighbours 7 O at 2.32–2.72 Å
Na ×1 at 0.4827 0.2538 0.2667; neighbours 7 O at 2.31–3.05 Å
Na ×1 at 0.2612 0.0716 0.0734; neighbours 7 O at 2.31–2.74 Å
Na ×1 at 0.9845 0.7468 0.7582; neighbours 7 O at 2.28–2.55 Å
Na ×1 at 0.5187 0.7492 0.7429; neighbours 7 O at 2.29–2.84 Å
Na ×1 at 0.0202 0.2597 0.7424; neighbours 7 O at 2.26–2.84 Å
Na ×1 at 0.4913 0.2620 0.7300; neighbours 7 O at 2.29–2.61 Å
Ni ×1 at 0.2536 0.6518 0.0673; neighbours 6 O at 1.86–2.09 Å
Ni ×1 at 0.7617 0.3502 0.4328; neighbours 6 O at 1.89–2.10 Å
Ni ×1 at 0.2425 0.6526 0.5645; neighbours 6 O at 1.89–2.09 Å
Ni ×1 at 0.7513 0.3482 0.9317; neighbours 6 O at 1.89–2.11 Å
P ×1 at 0.7527 0.5826 0.0626; neighbours 4 O at 1.51–1.58 Å
P ×1 at 0.2547 0.4220 0.4299; neighbours 4 O at 1.52–1.57 Å
P ×1 at 0.7538 0.5790 0.5717; neighbours 4 O at 1.52–1.55 Å
P ×1 at 0.2530 0.4202 0.9321; neighbours 4 O at 1.53–1.56 Å
C ×1 at 0.7069 0.0901 0.1005; neighbours 3 O at 1.21–1.31 Å
C ×1 at 0.7586 0.0822 0.5954; neighbours 3 O at 1.22–1.31 Å
C ×1 at 0.2454 0.9167 0.3972; neighbours 3 O at 1.24–1.30 Å
C ×1 at 0.2558 0.9193 0.9034; neighbours 3 O at 1.24–1.30 Å
O ×1 at 0.2494 0.8470 0.0518; neighbours 1 C at 1.30 Å, 1 Ni at 1.86 Å, 2 Na at 2.33–2.69 Å
O ×1 at 0.9475 0.6724 0.0369; neighbours 1 P at 1.51 Å, 1 Ni at 2.03 Å, 1 Na at 2.53 Å
O ×1 at 0.5682 0.6816 0.0511; neighbours 1 P at 1.52 Å, 1 Ni at 2.09 Å, 2 Na at 2.34–2.84 Å
O ×1 at 0.2690 0.5735 0.2816; neighbours 1 P at 1.52 Å, 1 Ni at 1.90 Å, 1 Na at 2.31 Å
O ×1 at 0.7627 0.5380 0.4397; neighbours 1 P at 1.55 Å, 1 Ni at 1.89 Å, 1 Na at 2.33 Å
O ×1 at 0.2645 0.4554 0.0685; neighbours 1 P at 1.56 Å, 1 Ni at 1.93 Å, 2 Na at 2.48–2.53 Å
O ×1 at 0.7519 0.4304 0.2145; neighbours 1 P at 1.54 Å, 1 Ni at 1.93 Å, 2 Na at 2.32–2.37 Å
O ×1 at 0.0717 0.3258 0.4355; neighbours 1 P at 1.52 Å, 1 Ni at 2.05 Å, 2 Na at 2.32–2.84 Å
O ×1 at 0.4461 0.3230 0.4565; neighbours 1 P at 1.53 Å, 1 Ni at 2.10 Å, 2 Na at 2.32–2.52 Å
O ×1 at 0.7360 0.1975 0.1405; neighbours 1 C at 1.31 Å, 1 Ni at 1.90 Å, 2 Na at 2.31–2.33 Å
O ×1 at 0.7663 0.1850 0.6419; neighbours 1 C at 1.30 Å, 1 Ni at 1.94 Å, 2 Na at 2.26–2.29 Å
O ×1 at 0.7572 0.1528 0.4463; neighbours 1 C at 1.31 Å, 1 Ni at 1.89 Å, 2 Na at 2.40–2.43 Å
O ×1 at 0.2441 0.0584 0.3100; neighbours 1 C at 1.24 Å, 3 Na at 2.31–2.37 Å
O ×1 at 0.2573 0.0625 0.8306; neighbours 1 C at 1.24 Å, 3 Na at 2.31–2.47 Å
O ×1 at 0.6393 0.9627 0.1836; neighbours 1 C at 1.21 Å, 2 Na at 2.18–2.73 Å
O ×1 at 0.7522 0.9424 0.6769; neighbours 1 C at 1.22 Å, 2 Na at 2.28–2.29 Å
O ×1 at 0.2478 0.8525 0.5454; neighbours 1 C at 1.30 Å, 1 Ni at 1.89 Å, 2 Na at 2.49–2.55 Å
O ×1 at 0.2436 0.8129 0.3538; neighbours 1 C at 1.29 Å, 1 Ni at 1.94 Å, 2 Na at 2.52–2.74 Å
O ×1 at 0.2590 0.8231 0.8509; neighbours 1 C at 1.29 Å, 1 Ni at 2.01 Å, 2 Na at 2.31 Å
O ×1 at 0.9348 0.6741 0.5699; neighbours 1 P at 1.52 Å, 1 Ni at 2.04 Å, 1 Na at 2.34 Å
O ×1 at 0.5587 0.6687 0.5581; neighbours 1 P at 1.52 Å, 1 Ni at 2.09 Å, 2 Na at 2.35–2.75 Å
O ×1 at 0.2479 0.5740 0.7849; neighbours 1 P at 1.53 Å, 1 Ni at 1.96 Å, 2 Na at 2.35–2.39 Å
O ×1 at 0.7355 0.5403 0.9297; neighbours 1 P at 1.58 Å, 1 Ni at 1.89 Å, 2 Na at 2.46–2.54 Å
O ×1 at 0.2396 0.4590 0.5658; neighbours 1 P at 1.57 Å, 1 Ni at 1.90 Å, 2 Na at 2.40–2.48 Å
O ×1 at 0.7543 0.4210 0.7196; neighbours 1 P at 1.55 Å, 1 Ni at 1.89 Å, 2 Na at 2.29–2.31 Å
O ×1 at 0.4332 0.3183 0.9386; neighbours 1 P at 1.53 Å, 1 Ni at 2.11 Å, 3 Na at 2.43–3.05 Å
O ×1 at 0.0657 0.3199 0.9532; neighbours 1 P at 1.54 Å, 1 Ni at 2.09 Å, 3 Na at 2.47–2.72 Å
O ×1 at 0.7486 0.1466 0.9552; neighbours 1 C at 1.31 Å, 1 Ni at 1.89 Å, 2 Na at 2.59–2.61 Å
Volume 142.6 Å³ per formula unit, formation energy -23.25 eV per formula unit

---

NiLa2P2O
Space group P-4m2 (No. 115), 6 atoms in the conventional cell
Cell: a = 3.900 Å, c = 7.761 Å
La ×2 at 0.0000 0.5000 0.1922; neighbours 2 O at 2.46 Å, 5 P at 3.07–3.43 Å, 2 Ni at 3.08 Å
Ni ×1 at 0.5000 0.5000 0.5000; neighbours 4 P at 2.21 Å, 4 La at 3.08 Å
P ×2 at 0.0000 0.5000 0.6338; neighbours 2 Ni at 2.21 Å, 5 La at 3.07–3.43 Å
O ×1 at 0.5000 0.5000 0.0000; neighbours 4 La at 2.46 Å
Volume 118.0 Å³ per formula unit, formation energy -10.15 eV per formula unit

---

MnP2O8
Space group P2_1/c (No. 14), 22 atoms in the conventional cell
Cell: a = 7.156 Å, b = 4.729 Å, c = 9.736 Å, β = 132.71 °
Mn ×2 at 0.0000 0.5000 0.5000; neighbours 6 O at 1.65–1.98 Å
P ×4 at 0.6877 0.6322 0.6170; neighbours 4 O at 1.49–1.63 Å, 1 P at 2.38 Å
O ×4 at 0.4065 0.6941 0.4153; neighbours 2 P at 1.62 Å
O ×4 at 0.8964 0.6769 0.6186; neighbours 1 P at 1.50 Å, 1 Mn at 1.94 Å
O ×4 at 0.7298 0.7829 0.7701; neighbours 1 P at 1.49 Å, 1 Mn at 1.98 Å
O ×4 at 0.1999 0.7369 0.0713; neighbours 1 Mn at 1.65 Å
Volume 121.1 Å³ per formula unit, formation energy -18.55 eV per formula unit

---

TbNiSn2
Space group Pnma (No. 62), 48 atoms in the conventional cell
Cell: a = 15.938 Å, b = 4.408 Å, c = 14.462 Å
Tb ×4 at 0.3501 0.2500 0.9731; neighbours 9 Sn at 3.10–3.84 Å, 6 Ni at 3.25–3.39 Å, 4 Tb at 3.76–4.41 Å
Tb ×4 at 0.8743 0.2500 0.2681; neighbours 9 Sn at 3.11–3.43 Å, 5 Ni at 3.11–3.59 Å, 4 Tb at 3.76–4.41 Å
Tb ×4 at 0.6448 0.2500 0.3937; neighbours 9 Sn at 3.12–3.53 Å, 4 Ni at 3.14–3.22 Å, 4 Tb at 3.80–4.41 Å
Ni ×4 at 0.0511 0.2500 0.6043; neighbours 5 Sn at 2.51–2.71 Å, 5 Tb at 3.11–3.39 Å
Ni ×4 at 0.3026 0.2500 0.7493; neighbours 5 Sn at 2.47–2.74 Å, 5 Tb at 3.14–3.59 Å
Ni ×4 at 0.7989 0.2500 0.0432; neighbours 5 Sn at 2.50–2.63 Å, 5 Tb at 3.22–3.47 Å
Sn ×4 at 0.6851 0.2500 0.1749; neighbours 3 Ni at 2.47–2.63 Å, 3 Sn at 2.95–3.24 Å, 4 Tb at 3.12–3.30 Å
Sn ×4 at 0.9559 0.2500 0.0484; neighbours 1 Ni at 2.50 Å, 4 Sn at 2.96–3.22 Å, 4 Tb at 3.12–3.53 Å
Sn ×4 at 0.5211 0.2500 0.0805; neighbours 3 Ni at 2.51–2.71 Å, 5 Sn at 2.95–3.41 Å, 4 Tb at 3.11–3.20 Å
Sn ×4 at 0.2131 0.2500 0.6065; neighbours 3 Ni at 2.51–2.58 Å, 6 Tb at 3.10–3.18 Å
Sn ×4 at 0.4658 0.2500 0.7405; neighbours 2 Ni at 2.60–2.62 Å, 5 Tb at 3.39–3.84 Å, 2 Sn at 3.41 Å
Sn ×4 at 0.1730 0.2500 0.8738; neighbours 3 Ni at 2.55–2.74 Å, 4 Tb at 3.11–3.39 Å, 4 Sn at 3.22–3.24 Å
Volume 84.7 Å³ per formula unit, formation energy -2.76 eV per formula unit


# Crystal structures of Mg6NiC (±1.2 kcal/mol)

A) Pm, 146.8 Å³ per formula unit, relative energy 0.0 kcal/mol
   Mg: 1 C at 2.30 Å, 8 Mg at 2.92–3.18 Å, 1 Ni at 3.09 Å
   Mg: 1 C at 2.29 Å, 2 Ni at 2.78–3.09 Å, 8 Mg at 2.96–3.15 Å
   Mg: 2 C at 2.44 Å, 8 Mg at 2.81–3.45 Å
   Mg: 2 Ni at 2.54 Å, 8 Mg at 2.84–3.31 Å
   Mg: 2 Ni at 2.75 Å, 8 Mg at 2.84–3.18 Å
   Mg: 2 C at 2.31 Å, 2 Ni at 2.53 Å, 8 Mg at 2.81–3.45 Å
   Ni: 1 C at 1.98 Å, 9 Mg at 2.53–3.09 Å
   C: 1 Ni at 1.98 Å, 6 Mg at 2.29–2.44 Å
B) Amm2, 144.6 Å³ per formula unit, relative energy 14.4 kcal/mol
   Mg: 2 C at 2.28 Å, 8 Mg at 2.72–3.45 Å, 1 Ni at 2.94 Å
   Mg: 10 Mg at 2.93–3.45 Å
   Mg: 1 C at 2.34 Å, 2 Ni at 2.63 Å, 9 Mg at 2.77–3.45 Å
   Mg: 2 Ni at 2.45 Å, 12 Mg at 2.93–3.45 Å
   Ni: 8 Mg at 2.45–2.94 Å
   C: 6 Mg at 2.28–2.34 Å


# Crystal structures of NiC5PO2 (±7 meV/atom)

a) P2_1/c, 178.4 Å³ per formula unit, energy above the lowest 0 meV/atom; a = 4.912 Å, b = 14.266 Å, c = 10.368 Å, β = 100.8 °
   Ni: 2 C at 1.90 Å, 2 O at 1.93 Å, 1 P at 2.36 Å
   P: 2 C at 1.73 Å, 1 Ni at 2.36 Å
   C: 1 to 2 C at 1.28–1.53 Å, 0 to 1 P at 1.73 Å, 0 to 1 Ni at 1.90 Å, 0 to 2 O at 1.25 Å
   O: 1 C at 1.25 Å, 1 Ni at 1.93 Å
b) P1, 118.5 Å³ per formula unit, energy above the lowest 57 meV/atom; a = 6.737 Å, b = 7.085 Å, c = 10.039 Å, α = 86.2 °, β = 87.6 °, γ = 82.8 °
   Ni: 2 to 3 C at 1.82–2.17 Å, 2 to 3 O at 1.93–2.18 Å
   P: 2 to 4 C at 1.78–2.13 Å
   C: 1 to 3 C at 1.22–1.53 Å, 0 to 2 P at 1.78–2.13 Å, 0 to 2 Ni at 1.82–2.17 Å, 0 to 2 O at 1.24–1.27 Å
   O: 1 C at 1.24–1.27 Å, 1 to 2 Ni at 1.93–2.18 Å